Relaxed crystal structures (computed, from a machine-learned potential, ±0.9 kcal/mol per atom)

KTlO
Space group C2/m (No. 12), 12 atoms in the conventional cell
Cell: a = 12.756 Å, b = 3.577 Å, c = 6.196 Å, β = 107.08 °
K ×4 at 0.3729 0.5000 0.6545; neighbours 3 O at 2.66–2.71 Å
Tl ×4 at 0.3637 0.0000 0.1527; neighbours 3 O at 2.32–2.40 Å
O ×4 at 0.2496 0.0000 0.7852; neighbours 3 Tl at 2.32–2.40 Å, 3 K at 2.66–2.71 Å
Volume 67.6 Å³ per formula unit, formation energy -74 kcal/mol

KTmO2
Space group R-3m (No. 166), 12 atoms in the conventional cell
Cell: a = 3.405 Å, c = 18.443 Å
K ×3 at 0.3333 0.6667 0.6667; neighbours 6 O at 2.76 Å
Tm ×3 at 0.6667 0.3333 0.8333; neighbours 6 O at 2.27 Å
O ×6 at 0.3333 0.6667 0.8949; neighbours 3 Tm at 2.27 Å, 3 K at 2.76 Å
Volume 61.7 Å³ per formula unit, formation energy -286 kcal/mol

KTmO3
Space group Pm-3m (No. 221), 5 atoms in the conventional cell
Cell: a = 4.348 Å
K ×1 at 0.5000 0.5000 0.5000; neighbours 12 O at 3.07 Å
Tm ×1 at 0.0000 0.0000 0.0000; neighbours 6 O at 2.17 Å
O ×3 at 0.0000 0.0000 0.5000; neighbours 2 Tm at 2.17 Å, 4 K at 3.07 Å
Volume 82.2 Å³ per formula unit, formation energy -234 kcal/mol

K2U2O5
Space group P4/mmm (No. 123), 9 atoms in the conventional cell
Cell: a = 4.325 Å, c = 8.677 Å
K ×1 at 0.0000 0.0000 0.0000; neighbours 8 O at 2.87 Å
K ×1 at 0.0000 0.0000 0.5000; neighbours 12 O at 3.06–3.27 Å
U ×2 at 0.5000 0.5000 0.2515; neighbours 5 O at 2.16–2.18 Å
O ×4 at 0.5000 0.0000 0.2167; neighbours 2 U at 2.18 Å, 4 K at 2.87–3.27 Å
O ×1 at 0.5000 0.5000 0.5000; neighbours 2 U at 2.16 Å, 4 K at 3.06 Å
Volume 162.3 Å³ per formula unit, formation energy -607 kcal/mol